Mg6CdCrO8 polymorphs (computed, machine-learned potential, ±10 kJ/mol)

1) P4/mmm, 159.1 Å³ per formula unit, energy above the lowest 0.0 kJ/mol; a = 4.332 Å, c = 8.480 Å
   Mg: 6 O at 1.99–2.17 Å
   Cr: 6 O at 2.13–2.17 Å
   Cd: 6 O at 2.17–2.25 Å
   O: 2 to 6 Mg at 1.99–2.17 Å, 0 to 2 Cr at 2.13–2.17 Å, 0 to 2 Cd at 2.17–2.25 Å

2) P4/mmm, 159.4 Å³ per formula unit, energy above the lowest 2.6 kJ/mol; a = 4.327 Å, c = 8.515 Å
   Mg: 6 O at 2.08–2.17 Å
   Cr: 6 O at 2.01–2.16 Å
   Cd: 6 O at 2.16–2.25 Å
   O: 0 to 2 Cr at 2.01–2.16 Å, 4 to 6 Mg at 2.08–2.17 Å, 0 to 2 Cd at 2.16–2.25 Å

* * *

Mg14CrCd polymorphs (±2 kcal/mol)

A) P-6m2, 348.2 Å³ per formula unit, energy above the lowest 0.0 kcal/mol; a = 6.295 Å, c = 10.148 Å
   Mg: 10 to 12 Mg at 3.09–3.20 Å, 0 to 2 Cr at 3.08–3.15 Å, 0 to 2 Cd at 3.13–3.15 Å
   Cr: 12 Mg at 3.08–3.15 Å
   Cd: 12 Mg at 3.13–3.15 Å

B) Amm2, 348.6 Å³ per formula unit, energy above the lowest 0.4 kcal/mol; a = 10.140 Å, b = 6.307 Å, c = 10.902 Å
   Mg: 8 to 12 Mg at 3.08–3.20 Å, 0 to 2 Cr at 3.04–3.19 Å, 0 to 2 Cd at 3.05–3.17 Å
   Cr: 10 Mg at 3.04–3.19 Å, 2 Cd at 3.15 Å
   Cd: 10 Mg at 3.05–3.17 Å, 2 Cr at 3.15 Å